# Crystal structures (calculated, ±0.03 eV/atom)

MnFe2P2O16
Space group P-1 (No. 2), 42 atoms in the conventional cell
Cell: a = 7.404 Å, b = 9.030 Å, c = 9.764 Å, α = 67.98 °, β = 76.11 °, γ = 82.95 °
Mn ×2 at 0.7373 0.3345 0.5424; neighbours 4 O at 1.57–1.78 Å
Fe ×2 at 0.7037 0.3826 0.0147; neighbours 6 O at 1.91–2.13 Å
Fe ×2 at 0.6720 0.7677 0.0487; neighbours 5 O at 1.89–2.01 Å
P ×2 at 0.9189 0.4649 0.2110; neighbours 4 O at 1.52–1.58 Å
P ×2 at 0.7450 0.1251 0.8527; neighbours 4 O at 1.51–1.58 Å
O ×2 at 0.9251 0.3990 0.3842; neighbours 1 P at 1.58 Å, 1 Mn at 1.78 Å
O ×2 at 0.8053 0.3505 0.1864; neighbours 1 P at 1.53 Å, 1 Fe at 1.91 Å
O ×2 at 0.8312 0.6336 0.1727; neighbours 1 P at 1.53 Å, 1 Fe at 1.89 Å
O ×2 at 0.1204 0.4634 0.1289; neighbours 1 P at 1.52 Å, 1 Fe at 1.92 Å
O ×2 at 0.7973 0.2135 0.9409; neighbours 1 P at 1.51 Å, 1 Fe at 1.91 Å
O ×2 at 0.8033 0.9494 0.9111; neighbours 1 P at 1.52 Å, 1 Fe at 1.89 Å
O ×2 at 0.8537 0.1980 0.6828; neighbours 1 P at 1.58 Å, 1 Mn at 1.78 Å
O ×2 at 0.5375 0.1477 0.8465; neighbours 1 P at 1.54 Å, 1 Fe at 1.89 Å
O ×2 at 0.4561 0.4256 0.9321; neighbours 1 O at 1.51 Å, 3 Fe at 2.01–2.13 Å
O ×2 at 0.8229 0.9038 0.5992; neighbours 1 O at 1.21 Å
O ×2 at 0.2312 0.0597 0.7398; neighbours 1 O at 1.21 Å
O ×2 at 0.3999 0.7543 0.4975; neighbours 1 Mn at 1.57 Å
O ×2 at 0.6487 0.4796 0.5907; neighbours 1 Mn at 1.57 Å
O ×2 at 0.3533 0.9716 0.7036; neighbours 1 O at 1.21 Å
O ×2 at 0.7211 0.8100 0.5978; neighbours 1 O at 1.21 Å
O ×2 at 0.4489 0.2908 0.0824; neighbours 1 O at 1.51 Å, 2 Fe at 1.97–2.02 Å
Volume 293.6 Å³ per formula unit, formation energy -1.369 eV/atom

---

MnFe2P2O11
Space group Pna2_1 (No. 33), 64 atoms in the conventional cell
Cell: a = 9.342 Å, b = 9.467 Å, c = 7.688 Å
Mn ×4 at 0.3770 0.2867 0.3607; neighbours 6 O at 1.65–2.20 Å
Fe ×4 at 0.5097 0.2604 0.0025; neighbours 6 O at 1.69–2.29 Å
Fe ×4 at 0.8954 0.6992 0.1436; neighbours 6 O at 1.90–2.10 Å
P ×4 at 0.3863 0.4608 0.7187; neighbours 4 O at 1.52–1.57 Å
P ×4 at 0.8894 0.5432 0.7777; neighbours 4 O at 1.51–1.57 Å
O ×4 at 0.4685 0.3670 0.5827; neighbours 1 P at 1.57 Å, 1 Mn at 2.06 Å, 1 Fe at 2.09 Å
O ×4 at 0.9745 0.6389 0.9085; neighbours 1 P at 1.57 Å, 1 Mn at 2.00 Å, 1 Fe at 2.03 Å
O ×4 at 0.2282 0.4606 0.6730; neighbours 1 P at 1.52 Å, 1 Fe at 1.92 Å
O ×4 at 0.7310 0.5499 0.8295; neighbours 1 P at 1.53 Å, 1 Mn at 1.86 Å
O ×4 at 0.1463 0.2153 0.8611; neighbours 2 Fe at 1.69–1.90 Å
O ×4 at 0.6541 0.7693 0.6575; neighbours 1 Mn at 1.67 Å, 1 Fe at 1.96 Å
O ×4 at 0.2592 0.2043 0.4850; neighbours 1 Mn at 1.65 Å, 1 Fe at 2.10 Å
O ×4 at 0.4471 0.6117 0.7182; neighbours 1 P at 1.54 Å, 1 Fe at 2.09 Å, 1 Mn at 2.20 Å
O ×4 at 0.9402 0.3899 0.7855; neighbours 1 P at 1.53 Å, 2 Fe at 2.06–2.29 Å
O ×4 at 0.4016 0.3987 0.9011; neighbours 1 P at 1.53 Å, 1 Fe at 1.83 Å
O ×4 at 0.9109 0.5982 0.5947; neighbours 1 P at 1.51 Å, 1 Fe at 1.85 Å
Volume 170.0 Å³ per formula unit, formation energy -1.823 eV/atom

---

MnFe2P2O18
Space group P1 (No. 1), 23 atoms in the conventional cell
Cell: a = 5.219 Å, b = 6.846 Å, c = 9.308 Å, α = 72.41 °, β = 88.37 °, γ = 74.30 °
Mn ×1 at 0.8415 0.1108 0.0065; neighbours 4 O at 1.57–1.77 Å
Fe ×1 at 0.4864 0.0320 0.4925; neighbours 6 O at 1.73–2.04 Å
Fe ×1 at 0.5010 0.5197 0.5087; neighbours 6 O at 1.69–2.39 Å
P ×1 at 0.0750 0.9264 0.3225; neighbours 4 O at 1.49–1.59 Å
P ×1 at 0.9151 0.0858 0.6789; neighbours 4 O at 1.49–1.58 Å
O ×1 at 0.2844 0.0445 0.3187; neighbours 1 P at 1.52 Å, 1 Fe at 1.92 Å
O ×1 at 0.6928 0.9826 0.6695; neighbours 1 P at 1.53 Å, 1 Fe at 1.89 Å
O ×1 at 0.1764 0.6889 0.4178; neighbours 1 P at 1.55 Å, 1 Fe at 1.83 Å
O ×1 at 0.8105 0.3303 0.6145; neighbours 1 P at 1.54 Å, 1 Fe at 1.86 Å
O ×1 at 0.0514 0.9108 0.1561; neighbours 1 P at 1.59 Å, 1 Mn at 1.77 Å
O ×1 at 0.9873 0.0300 0.8529; neighbours 1 P at 1.58 Å, 1 Mn at 1.77 Å
O ×1 at 0.1677 0.9938 0.6150; neighbours 1 P at 1.49 Å, 1 Fe at 2.02 Å
O ×1 at 0.8050 0.0343 0.3611; neighbours 1 P at 1.49 Å, 1 Fe at 2.04 Å
O ×1 at 0.4064 0.3058 0.4544; neighbours 2 Fe at 1.73–1.87 Å
O ×1 at 0.5928 0.7241 0.5383; neighbours 2 Fe at 1.69–1.94 Å
O ×1 at 0.2870 0.4435 0.7329; neighbours 1 O at 1.20 Å, 1 Fe at 2.32 Å
O ×1 at 0.7019 0.5932 0.2718; neighbours 1 O at 1.20 Å, 1 Fe at 2.39 Å
O ×1 at 0.8847 0.3321 0.9975; neighbours 1 Mn at 1.57 Å
O ×1 at 0.3390 0.5759 0.0240; neighbours 1 O at 1.21 Å
O ×1 at 0.5450 0.0991 0.0174; neighbours 1 Mn at 1.57 Å
O ×1 at 0.4613 0.6955 0.9514; neighbours 1 O at 1.21 Å
O ×1 at 0.9091 0.4759 0.2528; neighbours 1 O at 1.20 Å
O ×1 at 0.0784 0.5651 0.7448; neighbours 1 O at 1.20 Å
Volume 304.6 Å³ per formula unit, formation energy -1.182 eV/atom

---

Mn2FeP2O11
Space group Pbcn (No. 60), 64 atoms in the conventional cell
Cell: a = 7.598 Å, b = 9.494 Å, c = 9.050 Å
Mn ×8 at 0.1381 0.9555 0.1131; neighbours 6 O at 1.76–2.09 Å
Fe ×4 at 0.5000 0.0000 0.0000; neighbours 6 O at 1.83–2.15 Å
P ×8 at 0.7778 0.7892 0.1124; neighbours 4 O at 1.51–1.57 Å
O ×8 at 0.8300 0.7933 0.2758; neighbours 1 P at 1.53 Å, 1 Mn at 1.85 Å
O ×8 at 0.9113 0.8850 0.0253; neighbours 1 P at 1.57 Å, 2 Mn at 2.00 Å
O ×8 at 0.7843 0.6367 0.0564; neighbours 1 P at 1.53 Å, 1 Mn at 2.09 Å, 1 Fe at 2.15 Å
O ×8 at 0.5930 0.8454 0.0949; neighbours 1 P at 1.51 Å, 1 Fe at 1.84 Å
O ×4 at 0.0000 0.0397 0.2500; neighbours 2 Mn at 1.81 Å
O ×8 at 0.6530 0.0265 0.3468; neighbours 1 Mn at 1.76 Å, 1 Fe at 1.83 Å
Volume 163.2 Å³ per formula unit, formation energy -1.915 eV/atom

# Crystal structure (±0.03 eV per atom)

### MnFe2P2O18
Space group P1 (No. 1), 46 atoms in the conventional cell
Cell: a = 6.844 Å, b = 9.325 Å, c = 9.968 Å, α = 77.50 °, β = 72.88 °, γ = 87.16 °
Mn ×1 at 0.6036 0.4980 0.7553; neighbours 5 O at 1.59–2.00 Å
Mn ×1 at 0.3846 0.4993 0.2462; neighbours 5 O at 1.60–1.99 Å
Fe ×1 at 0.9999 0.0023 0.0143; neighbours 6 O at 1.66–2.48 Å
Fe ×1 at 0.9564 0.9921 0.5399; neighbours 5 O at 1.61–1.95 Å
Fe ×1 at 0.4529 0.0230 0.7523; neighbours 6 O at 1.69–2.13 Å
Fe ×1 at 0.5121 0.9828 0.2533; neighbours 6 O at 1.63–2.09 Å
P ×1 at 0.3955 0.8150 0.0458; neighbours 4 O at 1.51–1.56 Å
P ×1 at 0.6296 0.1833 0.9479; neighbours 4 O at 1.51–1.55 Å
P ×1 at 0.5863 0.8019 0.5415; neighbours 4 O at 1.51–1.55 Å
P ×1 at 0.3768 0.1941 0.4733; neighbours 4 O at 1.51–1.57 Å
O ×1 at 0.4997 0.8616 0.8811; neighbours 1 P at 1.56 Å, 1 Fe at 1.84 Å
O ×1 at 0.5140 0.1478 0.1085; neighbours 1 P at 1.53 Å, 1 Fe at 1.87 Å
O ×1 at 0.1919 0.8953 0.0866; neighbours 1 P at 1.54 Å, 1 Fe at 1.83 Å
O ×1 at 0.8287 0.0932 0.9148; neighbours 1 P at 1.55 Å, 1 Fe at 1.82 Å
O ×1 at 0.3662 0.6505 0.0758; neighbours 1 P at 1.51 Å, 1 Mn at 1.99 Å
O ×1 at 0.6794 0.3458 0.9055; neighbours 1 P at 1.51 Å, 1 Mn at 2.00 Å
O ×1 at 0.5396 0.8587 0.1239; neighbours 1 P at 1.54 Å, 1 Fe at 1.88 Å
O ×1 at 0.4901 0.1479 0.8621; neighbours 1 P at 1.55 Å, 1 Fe at 1.83 Å
O ×1 at 0.4424 0.9050 0.6286; neighbours 1 P at 1.55 Å, 1 Fe at 1.84 Å
O ×1 at 0.5267 0.1102 0.3678; neighbours 1 P at 1.55 Å, 1 Fe at 1.84 Å
O ×1 at 0.5279 0.6424 0.6090; neighbours 1 P at 1.51 Å, 1 Mn at 1.93 Å
O ×1 at 0.4012 0.3581 0.4144; neighbours 1 P at 1.51 Å, 1 Mn at 1.92 Å
O ×1 at 0.5550 0.8264 0.3922; neighbours 1 P at 1.53 Å, 1 Fe at 1.86 Å
O ×1 at 0.4650 0.1796 0.6039; neighbours 1 P at 1.57 Å, 1 Fe at 1.83 Å
O ×1 at 0.8099 0.8261 0.5354; neighbours 1 P at 1.54 Å, 1 Fe at 1.90 Å
O ×1 at 0.1544 0.1446 0.5200; neighbours 1 P at 1.52 Å, 1 Fe at 1.95 Å
O ×1 at 0.1965 0.0213 0.8213; neighbours 2 Fe at 1.69–1.97 Å
O ×1 at 0.8303 0.9914 0.1746; neighbours 2 Fe at 1.66–2.09 Å
O ×1 at 0.7781 0.0326 0.6764; neighbours 2 Fe at 1.64–2.13 Å
O ×1 at 0.2640 0.9680 0.3064; neighbours 1 Fe at 1.63 Å
O ×1 at 0.9185 0.7744 0.9506; neighbours 1 O at 1.20 Å, 1 Fe at 2.48 Å
O ×1 at 0.1055 0.2254 0.0292; neighbours 1 O at 1.20 Å, 1 Fe at 2.28 Å
O ×1 at 0.1106 0.8671 0.5880; neighbours 1 Fe at 1.62 Å
O ×1 at 0.9180 0.0797 0.3923; neighbours 1 Fe at 1.61 Å
O ×1 at 0.7416 0.6103 0.7894; neighbours 1 Mn at 1.60 Å
O ×1 at 0.2302 0.3998 0.2114; neighbours 1 Mn at 1.60 Å
O ×1 at 0.3692 0.4719 0.8473; neighbours 1 Mn at 1.60 Å
O ×1 at 0.6240 0.4916 0.1699; neighbours 1 Mn at 1.60 Å
O ×1 at 0.7076 0.4004 0.6410; neighbours 1 Mn at 1.59 Å
O ×1 at 0.2978 0.6155 0.3449; neighbours 1 Mn at 1.60 Å
O ×1 at 0.1354 0.4991 0.6454; neighbours 1 O at 1.20 Å
O ×1 at 0.8445 0.5452 0.3578; neighbours 1 O at 1.20 Å
O ×1 at 0.0490 0.6884 0.9122; neighbours 1 O at 1.20 Å
O ×1 at 0.9776 0.3106 0.0732; neighbours 1 O at 1.20 Å
O ×1 at 0.1050 0.3727 0.7076; neighbours 1 O at 1.20 Å
O ×1 at 0.9068 0.6501 0.2618; neighbours 1 O at 1.20 Å
Volume 296.7 Å³ per formula unit, formation energy -23.93 eV per formula unit